Relaxed crystal structures (computed, machine-learned potential, ±3 kJ/mol per atom)

### KLiSO4
Space group P31c (No. 159), 14 atoms in the conventional cell
Cell: a = 5.079 Å, c = 8.634 Å
K ×2 at 0.0000 0.0000 0.1807
Li ×2 at 0.3333 0.6667 0.4934
S ×2 at 0.3333 0.6667 0.8830
O ×6 at 0.9418 0.3351 0.4383
O ×2 at 0.3333 0.6667 0.7125
Volume 96.4 Å³ per formula unit, formation energy -1459 kJ/mol
Same arrangement of atoms: RbLiCrO4

### KLiSb3O8
Space group Cm (No. 8), 78 atoms in the conventional cell
Cell: a = 14.267 Å, b = 9.656 Å, c = 10.117 Å, β = 133.75 °
K ×2 at 0.3388 0.5000 0.9518
K ×4 at 0.8390 0.6727 0.0262
Li ×4 at 0.9540 0.2022 0.4611
Li ×2 at 0.2289 0.5000 0.2432
Sb ×4 at 0.9812 0.3318 0.8283
Sb ×2 at 0.1166 0.0000 0.5092
Sb ×4 at 0.1675 0.6674 0.4854
Sb ×2 at 0.9896 0.5000 0.5049
Sb ×4 at 0.6699 0.6614 0.1759
Sb ×2 at 0.0121 0.0000 0.7144
O ×4 at 0.7926 0.3125 0.6529
O ×4 at 0.0302 0.8042 0.3537
O ×2 at 0.0316 0.5000 0.3426
O ×2 at 0.9851 0.5000 0.6983
O ×2 at 0.6478 0.5000 0.2729
O ×4 at 0.1921 0.6803 0.3191
O ×4 at 0.1266 0.6408 0.6367
O ×4 at 0.8581 0.6414 0.3494
O ×2 at 0.4764 0.0000 0.9352
O ×4 at 0.4831 0.3042 0.9770
O ×4 at 0.1737 0.6905 0.0396
O ×2 at 0.6598 0.5000 0.0322
O ×2 at 0.2825 0.5000 0.5974
O ×4 at 0.9877 0.2092 0.6854
O ×2 at 0.1702 0.0000 0.7637
O ×2 at 0.4367 0.5000 0.4529
Volume 167.8 Å³ per formula unit, formation energy -2164 kJ/mol

### KLiSb3O8
Space group P1 (No. 1), 26 atoms in the conventional cell
Cell: a = 6.338 Å, b = 7.460 Å, c = 7.718 Å, α = 85.94 °, β = 79.16 °, γ = 76.53 °
K ×1 at 0.7335 0.9351 0.0739
K ×1 at 0.2677 0.9774 0.9049
Li ×1 at 0.4442 0.7742 0.4959
Li ×1 at 0.8129 0.5214 0.2374
Sb ×1 at 0.9264 0.8166 0.5119
Sb ×1 at 0.1712 0.4865 0.8356
Sb ×1 at 0.6645 0.4851 0.8388
Sb ×1 at 0.3138 0.5285 0.1934
Sb ×1 at 0.1005 0.1826 0.4669
Sb ×1 at 0.5899 0.1889 0.4762
O ×1 at 0.0976 0.9633 0.6174
O ×1 at 0.6440 0.9794 0.6413
O ×1 at 0.9419 0.6535 0.7211
O ×1 at 0.3934 0.6090 0.7152
O ×1 at 0.9859 0.3284 0.9364
O ×1 at 0.4116 0.3510 0.9788
O ×1 at 0.2208 0.7102 0.3745
O ×1 at 0.7540 0.7196 0.3891
O ×1 at 0.2811 0.2903 0.6201
O ×1 at 0.7938 0.3052 0.5720
O ×1 at 0.0954 0.6493 0.0435
O ×1 at 0.5390 0.6510 0.0570
O ×1 at 0.0981 0.3837 0.2983
O ×1 at 0.5644 0.3868 0.3001
O ×1 at 0.9056 0.0556 0.3419
O ×1 at 0.4085 0.0674 0.3584
Volume 174.2 Å³ per formula unit, formation energy -2150 kJ/mol

### K3LiSiO4
Space group P2_1/c (No. 14), 72 atoms in the conventional cell
Cell: a = 11.209 Å, b = 9.621 Å, c = 11.718 Å, β = 121.46 °
K ×4 at 0.8568 0.9198 0.3916
K ×4 at 0.3559 0.0827 0.4395
K ×4 at 0.3092 0.7675 0.8409
K ×4 at 0.3464 0.0879 0.9574
K ×4 at 0.8104 0.2584 0.9685
K ×4 at 0.1606 0.0917 0.0897
Li ×4 at 0.9860 0.8656 0.2164
Li ×4 at 0.4818 0.1216 0.2627
Si ×4 at 0.5196 0.8747 0.2335
Si ×4 at 0.0253 0.3876 0.7839
O ×4 at 0.6046 0.0585 0.7472
O ×4 at 0.1249 0.2774 0.7644
O ×4 at 0.1114 0.5235 0.8739
O ×4 at 0.0947 0.9539 0.8616
O ×4 at 0.5425 0.2741 0.3991
O ×4 at 0.3994 0.5112 0.2774
O ×4 at 0.6225 0.7725 0.3590
O ×4 at 0.0429 0.7965 0.6454
Volume 134.7 Å³ per formula unit, formation energy -2109 kJ/mol

### KLiSi2O5
Space group P2_1 (No. 4), 18 atoms in the conventional cell
Cell: a = 5.956 Å, b = 4.791 Å, c = 8.143 Å, β = 93.56 °
K ×2 at 0.9678 0.8123 0.8128
Li ×2 at 0.8714 0.7977 0.4052
Si ×2 at 0.6314 0.2794 0.5640
Si ×2 at 0.4413 0.3669 0.8940
O ×2 at 0.8547 0.1492 0.5067
O ×2 at 0.1915 0.3077 0.8286
O ×2 at 0.4047 0.1034 0.5004
O ×2 at 0.4812 0.6985 0.9373
O ×2 at 0.3672 0.7916 0.2360
Volume 115.9 Å³ per formula unit, formation energy -2554 kJ/mol

### KLi3Sn2Si12O30
Space group P6/mcc (No. 192), 96 atoms in the conventional cell
Cell: a = 10.008 Å, c = 14.210 Å
K ×2 at 0.0000 0.0000 0.2500
Li ×6 at 0.5000 0.0000 0.2500
Si ×24 at 0.1168 0.3555 0.8895
Sn ×4 at 0.6667 0.3333 0.2500
O ×24 at 0.2798 0.0577 0.1366
O ×24 at 0.6543 0.4960 0.6723
O ×12 at 0.3940 0.2645 0.0000
Volume 616.3 Å³ per formula unit, formation energy -13764 kJ/mol
Same arrangement of atoms: KLi3Zr2Si12O30

### KLi3Zr2Si12O30
Space group P6/mcc (No. 192), 96 atoms in the conventional cell
Cell: a = 10.114 Å, c = 14.246 Å
K ×2 at 0.0000 0.0000 0.7500
Li ×6 at 0.5000 0.5000 0.2500
Zr ×4 at 0.3333 0.6667 0.7500
Si ×24 at 0.2398 0.3507 0.6102
O ×24 at 0.2779 0.0607 0.1364
O ×24 at 0.1555 0.4989 0.8283
O ×12 at 0.3885 0.2657 0.0000
Volume 631.0 Å³ per formula unit, formation energy -14813 kJ/mol
Same arrangement of atoms: KLi3Sn2Si12O30

### KLiSnO2
Space group C2/m (No. 12), 20 atoms in the conventional cell
Cell: a = 13.220 Å, b = 3.301 Å, c = 9.694 Å, β = 123.35 °
K ×4 at 0.9840 0.5000 0.2688
Li ×4 at 0.2368 0.0000 0.5743
Sn ×4 at 0.6917 0.5000 0.1543
O ×4 at 0.8317 0.0000 0.6567
O ×4 at 0.1880 0.0000 0.7354
Volume 88.3 Å³ per formula unit, formation energy -839 kJ/mol

* * *

KLi3 polymorphs (±7 meV/atom)

A) Fm-3m, 130.0 Å³ per formula unit, relative energy 3 meV/atom; a = 8.042 Å
   K (0.000, 0.000, 0.000): 14 Li at 3.48–4.02 Å
   Li (0.250, 0.750, 0.750): 4 K at 3.48 Å
   Li (0.500, 0.000, 0.000): 6 K at 4.02 Å

B) I4/mmm, 129.4 Å³ per formula unit, relative energy 0 meV/atom; a = 5.118 Å, c = 9.885 Å
   K (0.000, 0.000, 0.000): 12 Li at 3.56–3.62 Å
   Li (0.500, 0.000, 0.750): 4 K at 3.56 Å
   Li (0.000, 0.000, 0.500): 4 K at 3.62 Å